Relaxed crystal structures (computed, machine-learned potential, ±0.05 eV per atom)

Tb2RhSi3
Space group P6_3/mmc (No. 194), 24 atoms in the conventional cell
Cell: a = 8.129 Å, c = 7.881 Å
Tb ×2 at 0.0000 0.0000 0.2500; neighbours 12 Si at 3.06 Å, 8 Tb at 3.94–4.07 Å
Tb ×6 at 0.0151 0.5076 0.7500; neighbours 4 Rh at 3.01–3.13 Å, 8 Si at 3.03–3.10 Å, 8 Tb at 3.88–4.25 Å
Si ×12 at 0.1668 0.3337 0.0011; neighbours 2 Si at 2.35 Å, 1 Rh at 2.35 Å, 6 Tb at 3.03–3.10 Å
Rh ×4 at 0.3333 0.6667 0.0279; neighbours 3 Si at 2.35 Å, 6 Tb at 3.01–3.13 Å, 1 Rh at 3.50 Å
Volume 112.8 Å³ per formula unit, formation energy -5.77 eV per formula unit

Ca5Al2Bi6
Space group Pbam (No. 55), 26 atoms in the conventional cell
Cell: a = 7.510 Å, b = 23.170 Å, c = 4.515 Å
Ca ×4 at 0.5417 0.4116 0.0000; neighbours 7 Bi at 3.26–3.52 Å, 2 Al at 3.62 Å, 4 Ca at 4.01–4.35 Å
Ca ×4 at 0.2708 0.7537 0.0000; neighbours 6 Bi at 3.22–3.27 Å, 2 Al at 3.67 Å, 4 Ca at 3.76–4.35 Å
Ca ×2 at 0.5000 0.0000 0.0000; neighbours 6 Bi at 3.15–3.17 Å, 2 Ca at 4.01 Å
Al ×4 at 0.8196 0.6222 0.5000; neighbours 4 Bi at 2.76–2.87 Å, 4 Ca at 3.62–3.67 Å
Bi ×4 at 0.0341 0.6364 0.0000; neighbours 2 Al at 2.79 Å, 4 Ca at 3.17–3.37 Å
Bi ×4 at 0.9864 0.1883 0.5000; neighbours 1 Al at 2.76 Å, 6 Ca at 3.26 Å
Bi ×4 at 0.7928 0.0039 0.5000; neighbours 1 Al at 2.87 Å, 1 Bi at 3.12 Å, 6 Ca at 3.15–3.52 Å
Volume 392.8 Å³ per formula unit, formation energy -9.37 eV per formula unit

Tb4FeGe8
Space group Pmm2 (No. 25), 13 atoms in the conventional cell
Cell: a = 3.983 Å, b = 4.107 Å, c = 15.832 Å
Tb ×1 at 0.0000 0.0000 0.3995; neighbours 10 Ge at 2.94–3.20 Å, 1 Fe at 3.30 Å, 6 Tb at 3.79–4.11 Å
Tb ×1 at 0.0000 0.5000 0.8927; neighbours 10 Ge at 2.96–3.15 Å, 6 Tb at 3.90–4.11 Å
Tb ×1 at 0.5000 0.5000 0.1043; neighbours 10 Ge at 3.02–3.30 Å, 4 Fe at 3.17 Å, 6 Tb at 3.90–4.11 Å
Tb ×1 at 0.5000 0.0000 0.6030; neighbours 10 Ge at 2.96–3.20 Å, 6 Tb at 3.79–4.11 Å
Fe ×1 at 0.0000 0.0000 0.1909; neighbours 5 Ge at 2.29–2.34 Å, 5 Tb at 3.17–3.30 Å
Ge ×1 at 0.0000 0.5000 0.2615; neighbours 2 Fe at 2.34 Å, 4 Ge at 2.86 Å, 4 Tb at 3.00–3.19 Å
Ge ×1 at 0.0000 0.0000 0.7505; neighbours 4 Ge at 2.86 Å, 4 Tb at 3.05–3.07 Å
Ge ×1 at 0.5000 0.0000 0.2626; neighbours 2 Fe at 2.29 Å, 4 Ge at 2.86 Å, 4 Tb at 2.94–3.24 Å
Ge ×1 at 0.5000 0.5000 0.7450; neighbours 4 Ge at 2.86 Å, 4 Tb at 3.04–3.07 Å
Ge ×1 at 0.0000 0.0000 0.0440; neighbours 1 Fe at 2.33 Å, 2 Ge at 2.57 Å, 6 Tb at 3.02–3.15 Å
Ge ×1 at 0.0000 0.5000 0.5541; neighbours 2 Ge at 2.61 Å, 6 Tb at 2.96–3.20 Å
Ge ×1 at 0.5000 0.5000 0.4479; neighbours 2 Ge at 2.61 Å, 6 Tb at 2.96–3.20 Å
Ge ×1 at 0.5000 0.0000 0.9413; neighbours 2 Ge at 2.57 Å, 6 Tb at 2.96–3.30 Å
Volume 259.0 Å³ per formula unit, formation energy -8.51 eV per formula unit

Nd4Re2O11
Space group P4_2/n (No. 86), 68 atoms in the conventional cell, origin choice 2
Cell: a = 12.593 Å, c = 5.567 Å
Nd ×8 at 0.1178 0.1837 0.5018; neighbours 8 O at 2.32–2.52 Å
Nd ×8 at 0.3068 0.6105 0.4275; neighbours 9 O at 2.31–3.28 Å
Re ×8 at 0.9136 0.0245 0.0696; neighbours 6 O at 1.89–2.13 Å, 1 Re at 2.39 Å
O ×2 at 0.7500 0.7500 0.7500; neighbours 4 Nd at 2.33 Å
O ×2 at 0.7500 0.7500 0.2500; neighbours 4 Nd at 2.32 Å
O ×8 at 0.8415 0.9543 0.8081; neighbours 1 Re at 1.93 Å, 3 Nd at 2.40–2.50 Å
O ×8 at 0.3038 0.6485 0.0097; neighbours 1 Re at 2.13 Å, 4 Nd at 2.31–3.28 Å
O ×8 at 0.8703 0.4568 0.7899; neighbours 1 Re at 1.89 Å, 3 Nd at 2.44–2.68 Å
O ×8 at 0.1920 0.0300 0.7052; neighbours 1 Re at 1.95 Å, 3 Nd at 2.35–2.52 Å
O ×8 at 0.4089 0.0007 0.6967; neighbours 2 Re at 1.94–2.03 Å, 2 Nd at 2.52–2.77 Å
Volume 220.7 Å³ per formula unit, formation energy -50.71 eV per formula unit

Ti2Se3
Space group P-31c (No. 163), 20 atoms in the conventional cell
Cell: a = 6.200 Å, c = 11.917 Å
Ti ×4 at 0.6667 0.3333 0.5049; neighbours 6 Se at 2.59 Å
Ti ×2 at 0.0000 0.0000 0.5000; neighbours 6 Se at 2.56 Å
Ti ×2 at 0.6667 0.3333 0.7500; neighbours 6 Se at 2.56 Å
Se ×12 at 0.6662 0.9916 0.6295; neighbours 4 Ti at 2.56–2.59 Å
Volume 99.2 Å³ per formula unit, formation energy -6.67 eV per formula unit

KMg6CeO8
Space group P4mm (No. 99), 16 atoms in the conventional cell
Cell: a = 4.260 Å, c = 10.371 Å
K ×1 at 0.0000 0.0000 0.9455; neighbours 5 O at 2.52–2.58 Å
Ce ×1 at 0.5000 0.5000 0.0237; neighbours 6 O at 2.20–2.95 Å
Mg ×1 at 0.0000 0.0000 0.4856; neighbours 6 O at 1.96–2.19 Å
Mg ×1 at 0.5000 0.5000 0.4715; neighbours 5 O at 1.99–2.15 Å
Mg ×2 at 0.5000 0.0000 0.6878; neighbours 5 O at 1.97–2.19 Å
Mg ×2 at 0.5000 0.0000 0.2699; neighbours 6 O at 2.02–2.36 Å
O ×1 at 0.0000 0.0000 0.6970; neighbours 5 Mg at 2.13–2.19 Å, 1 K at 2.58 Å
O ×1 at 0.0000 0.0000 0.2970; neighbours 5 Mg at 1.96–2.15 Å
O ×1 at 0.5000 0.5000 0.7388; neighbours 4 Mg at 2.19 Å, 1 Ce at 2.95 Å
O ×1 at 0.5000 0.5000 0.2801; neighbours 5 Mg at 1.99–2.13 Å, 1 Ce at 2.66 Å
O ×2 at 0.5000 0.0000 0.0752; neighbours 1 Mg at 2.02 Å, 2 Ce at 2.20 Å, 2 K at 2.52 Å
O ×2 at 0.5000 0.0000 0.4974; neighbours 6 Mg at 1.97–2.36 Å
Volume 188.2 Å³ per formula unit, formation energy -45.13 eV per formula unit

CaMgNiH4
Space group P2_13 (No. 198), 28 atoms in the conventional cell
Cell: a = 6.661 Å
Ca ×4 at 0.6649 0.8351 0.1649; neighbours 9 H at 2.41–2.86 Å
Mg ×4 at 0.3414 0.1586 0.8414; neighbours 6 H at 2.09–2.12 Å
Ni ×4 at 0.9523 0.5477 0.4523; neighbours 4 H at 1.59 Å
H ×12 at 0.4459 0.4360 0.7377; neighbours 1 Ni at 1.59 Å, 2 Mg at 2.09–2.12 Å, 2 Ca at 2.50–2.86 Å
H ×4 at 0.9097 0.9097 0.9097; neighbours 1 Ni at 1.59 Å, 3 Ca at 2.41 Å
Volume 73.9 Å³ per formula unit, formation energy -3.06 eV per formula unit

TbGa6
Space group P4/nbm (No. 125), 14 atoms in the conventional cell, origin choice 2
Cell: a = 5.894 Å, c = 7.516 Å
Tb ×2 at 0.2500 0.7500 0.0000; neighbours 16 Ga at 3.04–3.75 Å, 4 Tb at 4.17 Å
Ga ×8 at 0.5700 0.4300 0.3517; neighbours 4 Ga at 2.52–3.00 Å, 2 Tb at 3.04–3.75 Å
Ga ×4 at 0.7500 0.7500 0.8392; neighbours 5 Ga at 2.42–2.60 Å, 4 Tb at 3.19 Å
Volume 130.5 Å³ per formula unit, formation energy -2.72 eV per formula unit